## Relaxed crystal structures (calculated, machine-learned potential, ±0.05 eV per atom)

C3H7ClN6
Space group C2/m (No. 12), 136 atoms in the conventional cell
Cell: a = 12.242 Å, b = 16.999 Å, c = 8.439 Å, β = 132.20 °
H ×8 at 0.9283 0.0873 0.6895
H ×8 at 0.4381 0.0938 0.1972
H ×8 at 0.0929 0.0846 0.7433
H ×8 at 0.6512 0.0886 0.2548
H ×8 at 0.2298 0.4044 0.7606
H ×8 at 0.7319 0.1752 0.2628
H ×8 at 0.6987 0.3157 0.2366
C ×8 at 0.0209 0.1937 0.7288
C ×8 at 0.5653 0.1903 0.2578
C ×8 at 0.1361 0.3058 0.7628
N ×8 at 0.4605 0.1519 0.2415
N ×8 at 0.0091 0.1162 0.7087
N ×8 at 0.5777 0.2679 0.2756
N ×8 at 0.1297 0.2279 0.7494
N ×8 at 0.6528 0.1481 0.2521
N ×8 at 0.2363 0.3451 0.7797
Cl ×4 at 0.2398 0.5000 0.5746
Cl ×4 at 0.3064 0.0000 0.9616
Volume 162.6 Å³ per formula unit, formation energy -4.07 eV per formula unit

HgTe
Space group P3_121 (No. 152), 6 atoms in the conventional cell
Cell: a = 4.498 Å, c = 10.194 Å
Hg ×3 at 0.3536 0.3536 0.5000
Te ×3 at 0.4662 0.4662 0.0000
Volume 59.5 Å³ per formula unit, formation energy -0.35 eV per formula unit

Zr2N2O
Space group Cm (No. 8), 40 atoms in the conventional cell
Cell: a = 12.858 Å, b = 3.448 Å, c = 11.968 Å, β = 117.66 °
Zr ×2 at 0.1319 0.5000 0.6509
Zr ×2 at 0.1193 0.0000 0.3937
Zr ×2 at 0.3708 0.0000 0.8517
Zr ×2 at 0.1244 0.0000 0.8994
Zr ×2 at 0.8758 0.0000 0.5964
Zr ×2 at 0.8760 0.0000 0.1126
Zr ×2 at 0.6215 0.0000 0.1378
Zr ×2 at 0.8757 0.5000 0.3556
N ×2 at 0.8145 0.5000 0.4905
N ×2 at 0.8152 0.0000 0.2443
N ×2 at 0.6817 0.0000 0.0032
N ×2 at 0.1808 0.0000 0.7622
N ×2 at 0.0052 0.0000 0.5015
N ×2 at 0.3270 0.5000 0.7407
N ×2 at 0.0008 0.5000 0.2538
N ×2 at 0.5025 0.5000 0.0029
O ×2 at 0.6724 0.5000 0.2534
O ×2 at 0.0023 0.5000 0.7454
O ×2 at 0.3261 0.0000 0.9998
O ×2 at 0.1771 0.5000 0.5042
Volume 58.7 Å³ per formula unit, formation energy -11.18 eV per formula unit

Mg14CdSn
Space group Amm2 (No. 38), 32 atoms in the conventional cell
Cell: a = 10.249 Å, b = 6.422 Å, c = 10.903 Å
Mg ×2 at 0.5000 0.5000 0.8354
Mg ×2 at 0.5000 0.0000 0.8354
Mg ×4 at 0.0000 0.2495 0.5854
Mg ×4 at 0.5000 0.2501 0.5840
Mg ×8 at 0.2454 0.2520 0.4160
Mg ×4 at 0.2504 0.5000 0.6656
Mg ×4 at 0.2487 0.0000 0.6665
Cd ×2 at 0.0000 0.0000 0.8310
Sn ×2 at 0.0000 0.5000 0.8326
Volume 358.8 Å³ per formula unit, formation energy -0.44 eV per formula unit